Lowest-energy products of mixtures of solids, 0 K (calculated)

Lu2O3 + Re: no products of lower energy found
5 AuF3 + 3 Ta ⟶ 5 Au + 3 TaF5   -3920 ± 40 kJ/mol
HfS2 + Tm2S3: no products of lower energy found
SmF3 + CrF3: no products of lower energy found
BiI3 + CrI3: no products of lower energy found
3 GeF4 + 4 Al ⟶ 3 Ge + 4 AlF3   -2352 ± 40 kJ/mol

---

Lu2O3 + Bi2O3: no products of lower energy found
BaCl2 + W: no products of lower energy found
2 P2Se5 + 4 Tb2Se3 → 3 Se + 4 PSe + Tb8Se15   −1.19 ± 1.3 eV

---

TLuO3 (Pnma), T = La, Ce, Nd, Gd, Tb and Er (±0.03 eV per atom)

- LaLuO3: a 6.004 Å, b 8.337 Å, c 5.797 Å, formation energy from the elements -19.29 eV per formula unit
- CeLuO3: a 5.982 Å, b 8.293 Å, c 5.754 Å, formation energy from the elements -19.29 eV per formula unit
- NdLuO3: a 5.951 Å, b 8.259 Å, c 5.704 Å, formation energy from the elements -19.19 eV per formula unit
- GdLuO3: a 5.896 Å, b 8.227 Å, c 5.622 Å, formation energy from the elements -19.21 eV per formula unit
- TbLuO3: a 5.870 Å, b 8.225 Å, c 5.596 Å, formation energy from the elements -19.28 eV per formula unit
- ErLuO3: a 5.819 Å, b 8.247 Å, c 5.536 Å, formation energy from the elements -19.38 eV per formula unit

---

Crystal structure

LuP3O9
Space group Cc (No. 9), 156 atoms in the conventional cell
Cell: a = 13.904 Å, b = 19.938 Å, c = 9.935 Å, β = 127.25 °
Lu ×4 at 0.8190 0.9099 0.4841; neighbours 6 O at 2.17–2.21 Å
Lu ×4 at 0.3006 0.7570 0.4451; neighbours 6 O at 2.18–2.20 Å
Lu ×4 at 0.3178 0.9231 0.9862; neighbours 6 O at 2.17–2.19 Å
P ×4 at 0.4593 0.8641 0.8083; neighbours 4 O at 1.48–1.59 Å
P ×4 at 0.9595 0.6967 0.7935; neighbours 4 O at 1.48–1.60 Å
P ×4 at 0.1615 0.7001 0.6276; neighbours 4 O at 1.48–1.59 Å
P ×4 at 0.5801 0.9713 0.7614; neighbours 4 O at 1.48–1.59 Å
P ×4 at 0.1530 0.6369 0.1295; neighbours 4 O at 1.48–1.58 Å
P ×4 at 0.5731 0.6934 0.2433; neighbours 4 O at 1.48–1.60 Å
P ×4 at 0.1666 0.9683 0.1463; neighbours 4 O at 1.48–1.59 Å
P ×4 at 0.0428 0.8622 0.1854; neighbours 4 O at 1.48–1.59 Å
P ×4 at 0.4698 0.5289 0.8206; neighbours 4 O at 1.48–1.59 Å
O ×4 at 0.5298 0.8541 0.4466; neighbours 2 P at 1.58 Å
O ×4 at 0.6420 0.7306 0.1841; neighbours 2 P at 1.57 Å
O ×4 at 0.2536 0.6310 0.1175; neighbours 1 P at 1.48 Å, 1 Lu at 2.17 Å
O ×4 at 0.4516 0.6725 0.0923; neighbours 1 P at 1.49 Å, 1 Lu at 2.20 Å
O ×4 at 0.9449 0.9743 0.7023; neighbours 1 P at 1.48 Å, 1 Lu at 2.20 Å
O ×4 at 0.7674 0.5620 0.6547; neighbours 1 P at 1.48 Å, 1 Lu at 2.19 Å
O ×4 at 0.4096 0.8320 0.6437; neighbours 1 P at 1.48 Å, 1 Lu at 2.19 Å
O ×4 at 0.7516 0.7879 0.0962; neighbours 1 P at 1.48 Å, 1 Lu at 2.18 Å
O ×4 at 0.4607 0.9987 0.1291; neighbours 1 P at 1.48 Å, 1 Lu at 2.19 Å
O ×4 at 0.1295 0.5656 0.1735; neighbours 2 P at 1.58 Å
O ×4 at 0.6775 0.9843 0.3929; neighbours 1 P at 1.48 Å, 1 Lu at 2.18 Å
O ×4 at 0.1885 0.6469 0.7504; neighbours 1 P at 1.48 Å, 1 Lu at 2.21 Å
O ×4 at 0.3811 0.5404 0.8548; neighbours 1 P at 1.48 Å, 1 Lu at 2.17 Å
O ×4 at 0.6574 0.6412 0.3627; neighbours 1 P at 1.48 Å, 1 Lu at 2.19 Å
O ×4 at 0.1004 0.9797 0.4952; neighbours 2 P at 1.58 Å
O ×4 at 0.5603 0.5841 0.5833; neighbours 2 P at 1.59 Å
O ×4 at 0.1647 0.6885 0.2462; neighbours 1 P at 1.48 Å, 1 Lu at 2.20 Å
O ×4 at 0.8733 0.6015 0.3269; neighbours 1 P at 1.48 Å, 1 Lu at 2.19 Å
O ×4 at 0.8580 0.7244 0.7868; neighbours 1 P at 1.48 Å, 1 Lu at 2.18 Å
O ×4 at 0.5659 0.9139 0.8589; neighbours 2 P at 1.59 Å
O ×4 at 0.6982 0.5009 0.3024; neighbours 1 P at 1.48 Å, 1 Lu at 2.17 Å
O ×4 at 0.5597 0.7477 0.3488; neighbours 2 P at 1.60 Å
O ×4 at 0.4863 0.5978 0.7594; neighbours 2 P at 1.57 Å
O ×4 at 0.6623 0.6645 0.8276; neighbours 1 P at 1.48 Å, 1 Lu at 2.19 Å
O ×4 at 0.5317 0.8097 0.9528; neighbours 2 P at 1.58 Å
O ×4 at 0.9491 0.8148 0.0598; neighbours 1 P at 1.48 Å, 1 Lu at 2.18 Å
O ×4 at 0.4296 0.8380 0.1402; neighbours 1 P at 1.48 Å, 1 Lu at 2.18 Å
Volume 182.7 Å³ per formula unit, formation energy -36.96 eV per formula unit

---

LuP5O14 polymorphs (±3 kcal/mol)

a) C2/c, 247.8 Å³ per formula unit, energy above the lowest 0.0 kcal/mol; a = 12.772 Å, b = 12.647 Å, c = 12.279 Å, β = 91.2 °
   Lu: 8 O at 2.22–2.35 Å
   P: 4 O at 1.46–1.63 Å
   O: 1 to 2 P at 1.46–1.63 Å, 0 to 1 Lu at 2.22–2.35 Å
b) Pnma, 240.2 Å³ per formula unit, energy above the lowest 1.5 kcal/mol; a = 8.632 Å, b = 12.582 Å, c = 8.847 Å
   Lu: 8 O at 2.22–2.47 Å
   P: 4 O at 1.46–1.62 Å
   O: 1 to 2 P at 1.46–1.62 Å, 0 to 1 Lu at 2.22–2.47 Å

---

LuPO4 polymorphs (±4 kJ/mol)

A) I4_1/a, 61.6 Å³ per formula unit, energy above the lowest 39.9 kJ/mol
   Lu: 8 O at 2.29–2.35 Å
   P: 4 O at 1.54 Å
   O: 1 P at 1.54 Å, 2 Lu at 2.29–2.35 Å

B) I4_1/amd, 68.0 Å³ per formula unit, energy above the lowest 0.0 kJ/mol
   Lu: 8 O at 2.25–2.33 Å
   P: 4 O at 1.54 Å
   O: 1 P at 1.54 Å, 2 Lu at 2.25–2.33 Å